# Crystal structure (calculated, ±0.05 eV per atom)

Na5Si34
Space group R-3m (No. 166), 117 atoms in the conventional cell
Cell: a = 10.370 Å, c = 25.374 Å
Na ×6
Na ×9; neighbours 20 Si at 3.18–3.36 Å
Si ×6; neighbours 4 Si at 2.36 Å, 3 Na at 3.26 Å
Si ×18; neighbours 4 Si at 2.35 Å, 2 Na at 3.27 Å
Si ×6; neighbours 4 Si at 2.35 Å, 3 Na at 3.18 Å
Si ×18; neighbours 4 Si at 2.35–2.39 Å, 2 Na at 3.36 Å
Si ×36; neighbours 4 Si at 2.35–2.38 Å, 1 Na at 3.36 Å
Si ×18; neighbours 4 Si at 2.36–2.39 Å, 2 Na at 3.36 Å
Volume 787.7 Å³ per formula unit, formation energy 1.33 eV per formula unit

---

# Crystal structures (±5 kJ/mol per atom)

### Na3Si34
Space group R-3m (No. 166), 111 atoms in the conventional cell
Cell: a = 10.335 Å, c = 25.347 Å
Na ×6 at 0.0000 0.0000 0.3752
Na ×3 at 0.3333 0.6667 0.6667; neighbours 20 Si at 3.18–3.35 Å
Si ×6 at 0.6667 0.3333 0.5509; neighbours 4 Si at 2.33–2.35 Å
Si ×18 at 0.7897 0.5795 0.4279; neighbours 4 Si at 2.34–2.36 Å, 1 Na at 3.26 Å
Si ×6 at 0.6667 0.3333 0.4589; neighbours 4 Si at 2.33 Å, 1 Na at 3.18 Å
Si ×18 at 0.4160 0.2080 0.5784; neighbours 4 Si at 2.35–2.38 Å
Si ×36 at 0.9947 0.6130 0.3765; neighbours 4 Si at 2.35–2.39 Å, 1 Na at 3.35 Å
Si ×18 at 0.2616 0.1308 0.5020; neighbours 4 Si at 2.34–2.38 Å
Volume 781.6 Å³ per formula unit, formation energy 213 kJ/mol

---

### Na5Si51
Space group C2/m (No. 12), 224 atoms in the conventional cell
Cell: a = 17.914 Å, b = 10.339 Å, c = 25.358 Å, β = 90.02 °
Na ×4 at 0.6712 0.5000 0.7002
Na ×4 at 0.4964 0.0000 0.3847
Na ×4 at 0.3321 0.5000 0.0486
Na ×4 at 0.6667 0.5000 0.3329; neighbours 20 Si at 3.18–3.36 Å
Na ×2 at 0.5000 0.0000 0.0000; neighbours 20 Si at 3.18–3.35 Å
Na ×2 at 0.5000 0.5000 0.5000; neighbours 20 Si at 3.18–3.36 Å
Si ×4 at 0.6672 0.5000 0.5511; neighbours 4 Si at 2.34 Å, 1 Na at 3.26 Å
Si ×4 at 0.4999 0.0000 0.2174; neighbours 4 Si at 2.33–2.35 Å
Si ×4 at 0.3333 0.5000 0.8843; neighbours 4 Si at 2.33–2.35 Å
Si ×4 at 0.4562 0.5000 0.7614; neighbours 4 Si at 2.34–2.36 Å, 1 Na at 3.25 Å
Si ×4 at 0.2905 0.0000 0.4275; neighbours 4 Si at 2.34–2.36 Å, 1 Na at 3.27 Å
Si ×4 at 0.6230 0.0000 0.0945; neighbours 4 Si at 2.34–2.36 Å, 1 Na at 3.26 Å
Si ×8 at 0.2717 0.6845 0.7613; neighbours 4 Si at 2.34–2.36 Å, 1 Na at 3.25 Å
Si ×8 at 0.6056 0.6848 0.4276; neighbours 4 Si at 2.35–2.37 Å, 2 Na at 3.26 Å
Si ×8 at 0.4384 0.1846 0.0945; neighbours 4 Si at 2.34–2.36 Å, 1 Na at 3.26 Å
Si ×4 at 0.3332 0.5000 0.7924; neighbours 4 Si at 2.33 Å, 1 Na at 3.18 Å
Si ×4 at 0.6676 0.5000 0.4587; neighbours 4 Si at 2.34 Å, 2 Na at 3.18 Å
Si ×4 at 0.5000 0.0000 0.1255; neighbours 4 Si at 2.33 Å, 1 Na at 3.18 Å
Si ×8 at 0.6040 0.3118 0.5787; neighbours 4 Si at 2.35–2.39 Å, 1 Na at 3.35 Å
Si ×8 at 0.4374 0.8120 0.2449; neighbours 4 Si at 2.35–2.38 Å
Si ×8 at 0.2706 0.3120 0.9118; neighbours 4 Si at 2.35–2.38 Å
Si ×8 at 0.4729 0.6883 0.7102; neighbours 4 Si at 2.35–2.39 Å, 1 Na at 3.35 Å
Si ×8 at 0.3063 0.1879 0.3760; neighbours 4 Si at 2.35–2.39 Å, 1 Na at 3.35 Å
Si ×8 at 0.6397 0.1882 0.0431; neighbours 4 Si at 2.35–2.39 Å, 1 Na at 3.35 Å
Si ×8 at 0.3574 0.8037 0.7101; neighbours 4 Si at 2.35–2.39 Å, 1 Na at 3.35 Å
Si ×8 at 0.6912 0.8041 0.3759; neighbours 4 Si at 2.35–2.39 Å, 1 Na at 3.36 Å
Si ×8 at 0.5242 0.3038 0.0431; neighbours 4 Si at 2.35–2.39 Å, 1 Na at 3.35 Å
Si ×8 at 0.5654 0.1961 0.5020; neighbours 4 Si at 2.35–2.39 Å, 1 Na at 3.35 Å
Si ×8 at 0.3987 0.6962 0.1686; neighbours 4 Si at 2.34–2.38 Å
Si ×8 at 0.7320 0.6961 0.8354; neighbours 4 Si at 2.34–2.38 Å
Si ×8 at 0.6692 0.1154 0.7100; neighbours 4 Si at 2.35–2.39 Å, 1 Na at 3.36 Å
Si ×8 at 0.5028 0.6158 0.3761; neighbours 4 Si at 2.35–2.39 Å, 2 Na at 3.35 Å
Si ×8 at 0.3360 0.1155 0.0430; neighbours 4 Si at 2.35–2.39 Å, 1 Na at 3.35 Å
Si ×4 at 0.2926 0.0000 0.5787; neighbours 4 Si at 2.35–2.38 Å
Si ×4 at 0.6252 0.0000 0.2449; neighbours 4 Si at 2.35–2.38 Å
Si ×4 at 0.4586 0.5000 0.9117; neighbours 4 Si at 2.35–2.38 Å
Si ×4 at 0.3689 0.0000 0.5021; neighbours 4 Si at 2.35–2.38 Å
Si ×4 at 0.7025 0.0000 0.1686; neighbours 4 Si at 2.35–2.38 Å
Si ×4 at 0.5358 0.5000 0.8354; neighbours 4 Si at 2.35–2.38 Å
Volume 1174.2 Å³ per formula unit, formation energy 300 kJ/mol

---

### NaSi6
Space group P6/m (No. 175), 7 atoms in the conventional cell
Cell: a = 7.063 Å, c = 2.533 Å
Na ×1 at 0.0000 0.0000 0.5000; neighbours 2 Na at 2.53 Å, 12 Si at 3.02 Å
Si ×6 at 0.1450 0.7050 0.0000; neighbours 5 Si at 2.53–2.58 Å, 2 Na at 3.02 Å
Volume 109.4 Å³ per formula unit, formation energy 236 kJ/mol

---

### NaSi68
Space group R3m (No. 160), 207 atoms in the conventional cell
Cell: a = 10.333 Å, c = 50.634 Å
Na ×3 at 0.6667 0.3333 0.3958
Si ×9 at 0.7921 0.5841 0.4608; neighbours 4 Si at 2.35–2.38 Å
Si ×9 at 0.1252 0.2505 0.6273; neighbours 4 Si at 2.35–2.38 Å
Si ×18 at 0.2852 0.3394 0.3951; neighbours 4 Si at 2.35–2.39 Å
Si ×18 at 0.6180 0.0059 0.5618; neighbours 4 Si at 2.35–2.38 Å
Si ×9 at 0.8689 0.7378 0.4992; neighbours 4 Si at 2.35–2.38 Å
Si ×9 at 0.2019 0.4038 0.6657; neighbours 4 Si at 2.35–2.38 Å
Si ×9 at 0.8746 0.7493 0.3726; neighbours 4 Si at 2.35–2.38 Å
Si ×9 at 0.2081 0.4162 0.5393; neighbours 4 Si at 2.35–2.38 Å
Si ×18 at 0.3820 0.9941 0.4383; neighbours 4 Si at 2.35–2.38 Å
Si ×18 at 0.7153 0.6607 0.6049; neighbours 4 Si at 2.35–2.38 Å
Si ×9 at 0.7980 0.5960 0.3342; neighbours 4 Si at 2.35–2.38 Å
Si ×9 at 0.1314 0.2627 0.5010; neighbours 4 Si at 2.35–2.38 Å
Si ×3 at 0.3333 0.6667 0.3541; neighbours 4 Si at 2.33 Å
Si ×3 at 0.6667 0.3333 0.5209; neighbours 4 Si at 2.33 Å
Si ×3 at 0.3333 0.6667 0.4792; neighbours 4 Si at 2.33 Å
Si ×3 at 0.6667 0.3333 0.6459; neighbours 4 Si at 2.33 Å
Si ×3 at 0.6667 0.3333 0.4749; neighbours 4 Si at 2.33–2.35 Å
Si ×3 at 0.0000 0.0000 0.6415; neighbours 4 Si at 2.33–2.35 Å
Si ×9 at 0.4560 0.5440 0.3695; neighbours 4 Si at 2.33–2.35 Å
Si ×9 at 0.7893 0.2107 0.5362; neighbours 4 Si at 2.33–2.35 Å
Si ×3 at 0.0000 0.0000 0.3584; neighbours 4 Si at 2.33–2.36 Å
Si ×3 at 0.3333 0.6667 0.5252; neighbours 4 Si at 2.33–2.35 Å
Si ×9 at 0.2107 0.7893 0.4640; neighbours 4 Si at 2.33–2.36 Å
Si ×9 at 0.5441 0.4559 0.6304; neighbours 4 Si at 2.33–2.36 Å
Volume 1560.7 Å³ per formula unit, formation energy 625 kJ/mol